Median bond lengths in relaxed crystals (computed, from a machine-learned potential)

bond      neighbours  average length, median (Å)  average length, middle 80% (Å)  crystals  example
Re(VI)–N  4           1.85                        1.83–1.86                       9         Rb6ReN4
Re(VI)–N  6           1.97                        1.97–1.98                       4         YReN3

bond  neighbours  average length, median (Å)  average length, middle 80% (Å)  crystals  example
Re–N  3           1.81                        1.78–1.87                       8         Pb3ReN3
Re–N  4           1.86                        1.82–1.94                       30        Li7ReN4
Re–N  6           1.98                        1.97–2.13                       8         LaReN3

Relaxed crystal structures (±0.05 eV per atom)

Li7ReN4
Space group P-43n (No. 218), 96 atoms in the conventional cell
Cell: a = 9.704 Å
Li ×6; neighbours 4 N at 2.09 Å
Li ×6; neighbours 4 N at 2.14 Å
Li ×8; neighbours 4 N at 2.03–2.21 Å
Li ×12; neighbours 4 N at 2.11–2.16 Å
Li ×24; neighbours 4 N at 2.08–2.18 Å
Re ×2; neighbours 4 N at 1.94 Å
Re ×6; neighbours 4 N at 1.94 Å
N ×8; neighbours 1 Re at 1.94 Å, 7 Li at 2.03–2.16 Å
N ×24; neighbours 1 Re at 1.94 Å, 7 Li at 2.08–2.21 Å
Volume 114.2 Å³ per formula unit, formation energy −5.55 eV per formula unit

---

Co2Y2I
Space group P6_3/mmc (No. 194), 10 atoms in the conventional cell
Cell: a = 3.953 Å, c = 16.689 Å
Y ×4; neighbours 6 Co at 2.85–2.91 Å, 3 I at 3.32 Å
Co ×4; neighbours 3 Co at 2.28 Å, 6 Y at 2.85–2.91 Å
I ×2; neighbours 6 Y at 3.32 Å
Volume 112.9 Å³ per formula unit, formation energy −3.16 eV per formula unit

---

ErNSe2O11
Space group P-1 (No. 2), 30 atoms in the conventional cell
Cell: a = 4.644 Å, b = 7.076 Å, c = 13.500 Å, α = 80.15 °, β = 86.62 °, γ = 88.80 °
Er ×2; neighbours 9 O at 2.24–3.16 Å
Se ×2; neighbours 4 O at 1.61–1.74 Å
Se ×2; neighbours 3 O at 1.65–1.82 Å
N ×2; neighbours 2 O at 1.16–1.49 Å
O ×2; neighbours 1 Se at 1.65 Å, 1 Er at 2.24 Å
O ×2; neighbours 1 N at 1.16 Å
O ×2; neighbours 1 O at 1.46 Å, 1 Se at 1.74 Å, 2 Er at 2.95–3.16 Å
O ×2; neighbours 1 O at 1.46 Å, 2 Er at 2.38–2.41 Å
O ×2; neighbours 1 O at 1.21 Å
O ×2; neighbours 1 Se at 1.66 Å, 1 Er at 2.24 Å
O ×2; neighbours 1 O at 1.21 Å
O ×2; neighbours 1 Se at 1.62 Å, 1 Er at 2.36 Å
O ×2; neighbours 1 Se at 1.62 Å, 1 Er at 2.32 Å
O ×2; neighbours 1 N at 1.49 Å, 1 Se at 1.82 Å
O ×2; neighbours 1 Se at 1.61 Å, 1 Er at 2.31 Å
Volume 218.1 Å³ per formula unit, formation energy −14.59 eV per formula unit

---

Mg4Si7
Space group Cm (No. 8), 44 atoms in the conventional cell
Cell: a = 32.676 Å, b = 3.639 Å, c = 6.860 Å, β = 98.68 °
Mg ×2; neighbours 10 Si at 2.83–3.10 Å, 1 Mg at 3.16 Å
Mg ×2; neighbours 3 Si at 2.68–3.11 Å, 8 Mg at 3.08–3.28 Å
Mg ×2; neighbours 7 Si at 2.77–3.02 Å, 4 Mg at 3.18–3.23 Å
Mg ×2; neighbours 5 Si at 2.82–2.88 Å, 4 Mg at 3.17–3.36 Å
Mg ×2; neighbours 5 Si at 2.81–2.92 Å, 1 Mg at 3.16 Å
Mg ×2; neighbours 9 Si at 2.65–3.14 Å, 2 Mg at 3.18 Å
Mg ×2; neighbours 6 Si at 2.75–2.97 Å, 4 Mg at 3.08–3.36 Å
Mg ×2; neighbours 6 Si at 2.75–2.86 Å, 4 Mg at 3.12–3.28 Å
Si ×2; neighbours 3 Si at 2.37 Å, 2 Mg at 2.83 Å
Si ×2; neighbours 3 Si at 2.36–2.42 Å, 4 Mg at 2.82–3.01 Å
Si ×2; neighbours 4 Si at 2.37–2.44 Å, 3 Mg at 2.94–2.96 Å
Si ×2; neighbours 5 Si at 2.42–2.57 Å, 1 Mg at 3.10 Å
Si ×2; neighbours 1 Si at 2.35 Å, 7 Mg at 2.68–2.77 Å
Si ×2; neighbours 4 Si at 2.35–2.52 Å, 5 Mg at 2.94–3.14 Å
Si ×2; neighbours 5 Si at 2.45–2.66 Å, 3 Mg at 2.87–3.02 Å
Si ×2; neighbours 4 Si at 2.36–2.44 Å, 2 Mg at 2.96 Å
Si ×2; neighbours 2 Si at 2.43 Å, 5 Mg at 2.80–2.88 Å
Si ×2; neighbours 3 Si at 2.40–2.52 Å, 6 Mg at 2.78–3.11 Å
Si ×2; neighbours 4 Si at 2.40–2.45 Å, 2 Mg at 2.91 Å
Si ×2; neighbours 3 Si at 2.43 Å, 5 Mg at 2.81–3.02 Å
Si ×2; neighbours 2 Si at 2.40 Å, 5 Mg at 2.82–2.92 Å
Si ×2; neighbours 5 Si at 2.37–2.66 Å, 1 Mg at 2.65 Å
Volume 201.6 Å³ per formula unit, formation energy 1.69 eV per formula unit

Crystal structures of ReN (±1.3 kJ/mol)

a) P4/mmm, 22.7 Å³ per formula unit, relative energy 95.4 kJ/mol
   Re: 4 N at 2.02 Å, 2 Re at 2.79 Å
   N: 4 Re at 2.02 Å

b) P-6m2, 19.9 Å³ per formula unit, relative energy 109.4 kJ/mol
   Re: 6 N at 2.19 Å, 6 Re at 2.79 Å
   N: 6 Re at 2.19 Å

c) Pm-3m, 21.8 Å³ per formula unit, relative energy 0.0 kJ/mol
   Re: 4 N at 2.01 Å
   N: 4 Re at 2.01 Å

Relaxed crystal structure (±5 kJ/mol per atom)

ReN
Space group Pm-3m (No. 221), 6 atoms in the conventional cell
Cell: a = 4.030 Å
Re ×3; neighbours 4 N at 2.01 Å
N ×3; neighbours 4 Re at 2.01 Å
Volume 21.8 Å³ per formula unit, formation energy 25 kJ/mol

Relaxed crystal structure (±0.05 eV per atom)

### Na3Re
Space group P6_3/mmc (No. 194), 8 atoms in the conventional cell
Cell: a = 6.715 Å, c = 5.500 Å
Na ×6; neighbours 8 Na at 3.19–3.53 Å, 4 Re at 3.31–3.36 Å
Re ×2; neighbours 12 Na at 3.31–3.36 Å
Volume 107.4 Å³ per formula unit, formation energy 5.37 eV per formula unit
Same arrangement of atoms: K3Tm, LiAu3, HgIn3, Na3Hg

Relaxed crystal structures (±0.05 eV/atom)

NbRe
Space group Cmmm (No. 65), 4 atoms in the conventional cell
Cell: a = 3.166 Å, b = 4.509 Å, c = 4.478 Å
Nb ×2; neighbours 8 Re at 2.74–3.18 Å, 6 Nb at 2.75–3.17 Å
Re ×2; neighbours 8 Nb at 2.74–3.18 Å, 6 Re at 2.75–3.17 Å
Volume 32.0 Å³ per formula unit, formation energy -0.176 eV/atom

---

Nb2ReRh
Space group Fm-3m (No. 225), 16 atoms in the conventional cell
Cell: a = 6.345 Å
Nb ×8; neighbours 4 Rh at 2.75 Å, 4 Re at 2.75 Å, 6 Nb at 3.17 Å
Re ×4; neighbours 8 Nb at 2.75 Å, 6 Rh at 3.17 Å
Rh ×4; neighbours 8 Nb at 2.75 Å, 6 Re at 3.17 Å
Volume 63.8 Å³ per formula unit, formation energy -0.225 eV/atom

---

Nb2ReRu
Space group P4/mmm (No. 123), 4 atoms in the conventional cell
Cell: a = 4.473 Å, c = 3.163 Å
Nb ×2; neighbours 4 Ru at 2.74 Å, 4 Re at 2.74 Å, 6 Nb at 3.16 Å
Re ×1; neighbours 8 Nb at 2.74 Å, 4 Ru at 3.16 Å, 2 Re at 3.16 Å
Ru ×1; neighbours 8 Nb at 2.74 Å, 4 Re at 3.16 Å, 2 Ru at 3.16 Å
Volume 63.3 Å³ per formula unit, formation energy -0.260 eV/atom

---

NbReSi
Space group Ima2 (No. 46), 36 atoms in the conventional cell
Cell: a = 6.903 Å, b = 11.547 Å, c = 6.699 Å
Nb ×4; neighbours 5 Si at 2.64–2.90 Å, 6 Re at 2.79–2.85 Å, 6 Nb at 3.46–3.66 Å
Nb ×4; neighbours 5 Si at 2.62–2.69 Å, 6 Re at 2.92–3.13 Å, 6 Nb at 3.38–3.50 Å
Nb ×4; neighbours 5 Si at 2.65–2.69 Å, 6 Re at 2.85–3.06 Å, 6 Nb at 3.38–3.66 Å
Re ×4; neighbours 4 Si at 2.47–2.57 Å, 6 Nb at 2.85–3.00 Å, 4 Re at 2.94–3.45 Å
Re ×8; neighbours 4 Si at 2.42–2.53 Å, 6 Nb at 2.79–3.13 Å, 3 Re at 2.94–3.01 Å
Si ×4; neighbours 6 Re at 2.42–2.47 Å, 3 Nb at 2.62–2.90 Å
Si ×8; neighbours 3 Re at 2.53–2.57 Å, 6 Nb at 2.63–2.69 Å
Volume 44.5 Å³ per formula unit, formation energy -0.526 eV/atom

---

TaNbRe2
Space group Fm-3m (No. 225), 16 atoms in the conventional cell
Cell: a = 6.356 Å
Ta ×4; neighbours 8 Re at 2.75 Å, 6 Nb at 3.18 Å
Nb ×4; neighbours 8 Re at 2.75 Å, 6 Ta at 3.18 Å
Re ×8; neighbours 4 Nb at 2.75 Å, 4 Ta at 2.75 Å, 6 Re at 3.18 Å
Volume 64.2 Å³ per formula unit, formation energy -0.382 eV/atom

---

Ta2NbRe
Space group Fm-3m (No. 225), 16 atoms in the conventional cell
Cell: a = 6.450 Å
Ta ×8; neighbours 4 Re at 2.79 Å, 4 Nb at 2.79 Å, 6 Ta at 3.23 Å
Nb ×4; neighbours 8 Ta at 2.79 Å, 6 Re at 3.23 Å
Re ×4; neighbours 8 Ta at 2.79 Å, 6 Nb at 3.23 Å
Volume 67.1 Å³ per formula unit, formation energy -0.263 eV/atom

---

Nb2TcRe
Space group Fm-3m (No. 225), 16 atoms in the conventional cell
Cell: a = 6.344 Å
Nb ×8; neighbours 4 Re at 2.75 Å, 4 Tc at 2.75 Å, 6 Nb at 3.17 Å
Re ×4; neighbours 8 Nb at 2.75 Å, 6 Tc at 3.17 Å
Tc ×4; neighbours 8 Nb at 2.75 Å, 6 Re at 3.17 Å
Volume 63.8 Å³ per formula unit, formation energy -0.351 eV/atom

---

TiNb2Re
Space group Imm2 (No. 44), 8 atoms in the conventional cell
Cell: a = 3.175 Å, b = 4.556 Å, c = 9.158 Å
Ti ×2; neighbours 4 Re at 2.72–3.29 Å, 8 Nb at 2.78–3.14 Å, 2 Ti at 3.17 Å
Nb ×2; neighbours 4 Re at 2.69–3.31 Å, 4 Ti at 2.78 Å, 6 Nb at 2.84–3.18 Å
Nb ×2; neighbours 4 Re at 2.78 Å, 6 Nb at 2.84–3.18 Å, 4 Ti at 2.90–3.14 Å
Re ×2; neighbours 8 Nb at 2.69–3.31 Å, 4 Ti at 2.72–3.29 Å, 2 Re at 3.17 Å
Volume 66.2 Å³ per formula unit, formation energy -0.166 eV/atom

Relaxed crystal structures (±1.2 kcal/mol per atom)

NbV2Re
Space group P2/m (No. 10), 4 atoms in the conventional cell
Cell: a = 2.720 Å, b = 4.289 Å, c = 5.157 Å, β = 99.88 °
Nb ×1 at 0.5000 0.0000 0.5000; neighbours 8 V at 2.68–3.10 Å, 4 Re at 2.70–3.11 Å, 2 Nb at 2.72 Å
V ×2 at 0.2479 0.5000 0.7591; neighbours 4 Re at 2.62–3.07 Å, 6 V at 2.62–3.21 Å, 4 Nb at 2.68–3.10 Å
Re ×1 at 0.0000 0.0000 0.0000; neighbours 8 V at 2.62–3.07 Å, 4 Nb at 2.70–3.11 Å, 2 Re at 2.72 Å
Volume 59.3 Å³ per formula unit, formation energy -16 kcal/mol

---

Nb2WRe
Space group Pm (No. 6), 4 atoms in the conventional cell
Cell: a = 2.774 Å, b = 4.511 Å, c = 5.297 Å, β = 100.15 °
Nb ×1 at 0.6236 0.5000 0.5028; neighbours 4 W at 2.74–3.23 Å, 4 Re at 2.76–3.19 Å, 6 Nb at 2.77–3.20 Å
Nb ×1 at 0.8753 0.0000 0.2481; neighbours 4 Re at 2.75–3.22 Å, 4 W at 2.77–3.19 Å, 6 Nb at 2.77–3.20 Å
Re ×1 at 0.3747 0.0000 0.7523; neighbours 8 Nb at 2.75–3.22 Å, 4 W at 2.75–3.19 Å, 2 Re at 2.77 Å
W ×1 at 0.1264 0.5000 0.9967; neighbours 8 Nb at 2.74–3.23 Å, 4 Re at 2.75–3.19 Å, 2 W at 2.77 Å
Volume 65.2 Å³ per formula unit, formation energy -13 kcal/mol